L2AgAsF6 (Fm-3m), L = K, Rb and Cs (computed, ±3 kJ/mol per atom)

compound   a (Å)  volume per formula unit (Å³)  L–F distance (Å)  formation energy (kJ/mol)
K2AgAsF6   8.766  168.4                         3.10              -2144
Rb2AgAsF6  8.826  171.9                         3.13              -2182
Cs2AgAsF6  8.971  180.5                         3.18              -2213

---

Crystal structures (±0.03 eV/atom)

AgAsF6
Space group Fm-3m (No. 225), 32 atoms in the conventional cell
Cell: a = 8.361 Å
Ag ×4 at 0.0000 0.0000 0.0000
As ×4 at 0.5000 0.0000 0.0000
F ×24 at 0.5000 0.5000 0.7057
Volume 146.1 Å³ per formula unit, formation energy -2.044 eV/atom

K2AgAsF6
Space group Fm-3m (No. 225), 40 atoms in the conventional cell
Cell: a = 8.766 Å
K ×8 at 0.2500 0.2500 0.2500
Ag ×4 at 0.5000 0.0000 0.0000
As ×4 at 0.0000 0.5000 0.5000
F ×24 at 0.5000 0.5000 0.2307
Volume 168.4 Å³ per formula unit, formation energy -2.222 eV/atom

AgAsN4S6O2F6
Space group Pcca (No. 54), 80 atoms in the conventional cell
Cell: a = 8.859 Å, b = 10.195 Å, c = 14.507 Å
Ag ×4 at 0.7500 0.0000 0.5890
As ×4 at 0.0000 0.7799 0.2500
S ×8 at 0.4273 0.8280 0.1330
S ×8 at 0.1769 0.6839 0.9343
S ×8 at 0.9076 0.3887 0.3590
N ×8 at 0.5612 0.4270 0.5854
N ×8 at 0.3893 0.8162 0.3922
O ×8 at 0.6564 0.8679 0.4490
F ×8 at 0.0147 0.2209 0.8685
F ×8 at 0.3618 0.3397 0.2439
F ×8 at 0.6370 0.8993 0.7565
Volume 327.6 Å³ per formula unit, formation energy -0.737 eV/atom

Na2AgAsF6
Space group Fm-3m (No. 225), 40 atoms in the conventional cell
Cell: a = 8.705 Å
Na ×8 at 0.7500 0.2500 0.7500
Ag ×4 at 0.0000 0.0000 0.0000
As ×4 at 0.0000 0.5000 0.0000
F ×24 at 0.7313 0.5000 0.5000
Volume 164.9 Å³ per formula unit, formation energy -2.031 eV/atom

Rb2AgAsF6
Space group Fm-3m (No. 225), 40 atoms in the conventional cell
Cell: a = 8.826 Å
Rb ×8 at 0.7500 0.7500 0.7500
Ag ×4 at 0.0000 0.0000 0.5000
As ×4 at 0.5000 0.0000 0.5000
F ×24 at 0.7299 0.0000 0.5000
Volume 171.9 Å³ per formula unit, formation energy -2.261 eV/atom

AgAsS16F6
Space group C2/c (No. 15), 96 atoms in the conventional cell
Cell: a = 17.188 Å, b = 7.790 Å, c = 15.288 Å, β = 102.44 °
Ag ×4 at 0.5000 0.3298 0.7500
As ×4 at 0.0000 0.5000 0.0000
S ×8 at 0.6409 0.6504 0.4415
S ×8 at 0.9182 0.0160 0.3600
S ×8 at 0.6682 0.7036 0.1616
S ×8 at 0.7029 0.8170 0.3781
S ×8 at 0.9043 0.2074 0.6707
S ×8 at 0.6829 0.5924 0.9253
S ×8 at 0.6297 0.2985 0.2091
S ×8 at 0.6329 0.1357 0.7532
F ×8 at 0.9930 0.4515 0.1087
F ×8 at 0.8990 0.4691 0.9647
F ×8 at 0.5160 0.7856 0.9813
Volume 499.7 Å³ per formula unit, formation energy -0.707 eV/atom

Na5Ag2Fe3As8O28
Space group C2/c (No. 15), 184 atoms in the conventional cell
Cell: a = 9.964 Å, b = 8.500 Å, c = 28.610 Å, β = 93.45 °
Na ×8 at 0.2824 0.3800 0.4473
Na ×4 at 0.0000 0.5312 0.2500
Na ×8 at 0.2993 0.6055 0.3450
Fe ×8 at 0.8181 0.4791 0.4360
Fe ×4 at 0.0000 0.1374 0.2500
Ag ×8 at 0.0288 0.8551 0.3569
As ×8 at 0.9111 0.2963 0.5358
As ×8 at 0.0112 0.1650 0.4428
As ×8 at 0.2980 0.3106 0.2475
As ×8 at 0.7187 0.6746 0.3400
O ×8 at 0.2381 0.3472 0.3648
O ×8 at 0.8269 0.6744 0.2931
O ×8 at 0.0596 0.3326 0.5635
O ×8 at 0.9777 0.3489 0.4257
O ×8 at 0.9411 0.1442 0.4973
O ×8 at 0.4364 0.5288 0.4098
O ×8 at 0.8749 0.7273 0.2041
O ×8 at 0.8421 0.4473 0.5062
O ×8 at 0.0630 0.1343 0.3168
O ×8 at 0.1307 0.3159 0.2381
O ×8 at 0.3603 0.4809 0.2682
O ×8 at 0.8058 0.2158 0.5724
O ×8 at 0.6761 0.6394 0.4545
O ×8 at 0.7707 0.5137 0.3692
Volume 604.7 Å³ per formula unit, formation energy -1.612 eV/atom

Ag2Hg7As4I6
Space group Pa-3 (No. 205), 76 atoms in the conventional cell
Cell: a = 13.129 Å
Ag ×8 at 0.7221 0.7221 0.7221
Hg ×24 at 0.7119 0.9171 0.9508
Hg ×4 at 0.0000 0.0000 0.0000
As ×8 at 0.5529 0.5529 0.5529
As ×8 at 0.8903 0.8903 0.8903
I ×24 at 0.6642 0.0505 0.7487
Volume 565.8 Å³ per formula unit, formation energy -0.226 eV/atom